## Relaxed crystal structures (calculated, ±3 kJ/mol per atom)

### Li7CrO6
Space group Cc (No. 9), 56 atoms in the conventional cell
Cell: a = 9.430 Å, b = 5.553 Å, c = 10.653 Å, β = 90.00 °
Li ×4 at 0.2010 0.2081 0.2807; neighbours 3 O at 1.81–2.15 Å
Li ×4 at 0.6949 0.6895 0.8594; neighbours 4 O at 1.85–2.08 Å
Li ×4 at 0.9891 0.3028 0.7339; neighbours 4 O at 1.90–2.10 Å
Li ×4 at 0.3435 0.3576 0.7382; neighbours 4 O at 1.90–2.03 Å
Li ×4 at 0.9993 0.3990 0.3630; neighbours 4 O at 1.85–2.14 Å
Li ×4 at 0.1550 0.5019 0.5955; neighbours 4 O at 1.91–2.02 Å
Li ×4 at 0.8224 0.4857 0.0949; neighbours 4 O at 1.91–2.07 Å
Cr ×4 at 0.4947 0.4983 0.4976; neighbours 4 O at 1.68–1.73 Å
O ×4 at 0.1439 0.1501 0.0420; neighbours 1 Cr at 1.70 Å, 3 Li at 2.00–2.02 Å
O ×4 at 0.9905 0.2956 0.5451; neighbours 1 Cr at 1.73 Å, 4 Li at 2.00–2.07 Å
O ×4 at 0.3479 0.3661 0.5535; neighbours 1 Cr at 1.68 Å, 3 Li at 1.97–2.02 Å
O ×4 at 0.1579 0.4735 0.7744; neighbours 6 Li at 1.82–1.91 Å
O ×4 at 0.8388 0.4810 0.2732; neighbours 6 Li at 1.81–1.92 Å
O ×4 at 0.0125 0.9824 0.8367; neighbours 1 Cr at 1.73 Å, 5 Li at 2.03–2.15 Å
Volume 139.5 Å³ per formula unit, formation energy -2792 kJ/mol

### Li2CrO3
Space group C2/c (No. 15), 48 atoms in the conventional cell
Cell: a = 4.980 Å, b = 8.448 Å, c = 9.544 Å, β = 99.21 °
Li ×8 at 0.7466 0.5778 0.0011; neighbours 6 O at 2.02–2.17 Å
Li ×4 at 0.2500 0.2500 0.5000; neighbours 6 O at 1.98–2.14 Å
Li ×4 at 0.0000 0.9158 0.7500; neighbours 6 O at 2.05–2.08 Å
Cr ×4 at 0.0000 0.5879 0.7500; neighbours 6 O at 1.84–1.97 Å
Cr ×4 at 0.0000 0.7552 0.2500; neighbours 6 O at 1.86–1.96 Å
O ×8 at 0.6344 0.5966 0.6350; neighbours 2 Cr at 1.86–1.97 Å, 4 Li at 1.98–2.13 Å
O ×8 at 0.8646 0.7342 0.8636; neighbours 2 Cr at 1.84–1.96 Å, 4 Li at 2.02–2.17 Å
O ×8 at 0.8935 0.5846 0.3615; neighbours 2 Cr at 1.92 Å, 4 Li at 2.05–2.12 Å
Volume 49.5 Å³ per formula unit, formation energy -1293 kJ/mol

### Li2CrO4
Space group P-1 (No. 2), 14 atoms in the conventional cell
Cell: a = 5.199 Å, b = 5.233 Å, c = 7.807 Å, α = 84.41 °, β = 71.41 °, γ = 61.97 °
Li ×2 at 0.6737 0.7888 0.8194; neighbours 5 O at 1.93–2.26 Å
Li ×2 at 0.9872 0.2480 0.5362; neighbours 4 O at 1.93–1.98 Å
Cr ×2 at 0.3668 0.3597 0.7530; neighbours 4 O at 1.62–1.68 Å
O ×2 at 0.2740 0.2224 0.9447; neighbours 1 Cr at 1.63 Å, 2 Li at 1.94–2.26 Å
O ×2 at 0.4316 0.6240 0.7797; neighbours 1 Cr at 1.62 Å, 1 Li at 1.93 Å
O ×2 at 0.6935 0.0914 0.6245; neighbours 1 Cr at 1.68 Å, 3 Li at 1.95–2.10 Å
O ×2 at 0.0849 0.4786 0.6584; neighbours 1 Cr at 1.68 Å, 3 Li at 1.93–2.05 Å
Volume 88.7 Å³ per formula unit, formation energy -1370 kJ/mol

### LiCr2O4
Space group Pnma (No. 62), 28 atoms in the conventional cell
Cell: a = 8.864 Å, b = 2.869 Å, c = 10.131 Å
Li ×4 at 0.2537 0.7500 0.6289; neighbours 5 O at 2.09–2.49 Å
Cr ×4 at 0.5861 0.2500 0.6019; neighbours 6 O at 1.93–1.99 Å
Cr ×4 at 0.9397 0.7500 0.6190; neighbours 6 O at 1.82–1.98 Å
O ×4 at 0.3815 0.2500 0.5285; neighbours 3 Cr at 1.96 Å, 2 Li at 2.09 Å
O ×4 at 0.0820 0.2500 0.5690; neighbours 3 Cr at 1.91–1.98 Å, 2 Li at 2.18 Å
O ×4 at 0.8025 0.2500 0.6547; neighbours 3 Cr at 1.92–1.99 Å
O ×4 at 0.5325 0.7500 0.7202; neighbours 3 Cr at 1.82–1.93 Å, 1 Li at 2.49 Å
Volume 64.4 Å³ per formula unit, formation energy -1498 kJ/mol